## Relaxed crystal structures (calculated, from a machine-learned potential, ±0.05 eV/atom)

Pr2Ni3As3
Space group Cm (No. 8), 16 atoms in the conventional cell
Cell: a = 10.910 Å, b = 3.922 Å, c = 6.826 Å, β = 95.93 °
Pr ×2 at 0.7462 0.5000 0.2239; neighbours 7 Ni at 2.95–3.23 Å, 8 As at 2.99–3.91 Å, 6 Pr at 3.92–4.53 Å
Pr ×2 at 0.4852 0.5000 0.6634; neighbours 7 As at 2.98–3.16 Å, 8 Ni at 3.12–3.78 Å, 6 Pr at 3.92–4.53 Å
Ni ×2 at 0.7563 0.0000 0.9027; neighbours 3 As at 2.31–2.41 Å, 2 Ni at 2.44–2.68 Å, 5 Pr at 2.95–3.78 Å
Ni ×2 at 0.4695 0.5000 0.1348; neighbours 4 As at 2.43–2.45 Å, 1 Ni at 2.68 Å, 5 Pr at 3.02–3.59 Å
Ni ×2 at 0.6921 0.0000 0.5493; neighbours 3 As at 2.26–2.37 Å, 1 Ni at 2.44 Å, 5 Pr at 3.07–3.21 Å
As ×2 at 0.7766 0.5000 0.7039; neighbours 4 Ni at 2.37–2.41 Å, 5 Pr at 3.04–3.60 Å
As ×2 at 0.5183 0.0000 0.3387; neighbours 3 Ni at 2.26–2.43 Å, 1 As at 2.50 Å, 5 Pr at 2.99–3.32 Å
As ×2 at 0.5558 0.0000 0.9832; neighbours 3 Ni at 2.31–2.45 Å, 1 As at 2.50 Å, 5 Pr at 2.98–3.91 Å
Volume 145.3 Å³ per formula unit, formation energy -0.846 eV/atom

---

PrNi2As2
Space group I4/mmm (No. 139), 10 atoms in the conventional cell
Cell: a = 4.075 Å, c = 9.899 Å
Pr ×2 at 0.5000 0.5000 0.5000; neighbours 10 As at 3.16–3.65 Å, 8 Ni at 3.21 Å, 4 Pr at 4.07 Å
Ni ×4 at 0.5000 0.0000 0.2500; neighbours 4 As at 2.35 Å, 4 Ni at 2.88 Å, 4 Pr at 3.21 Å
As ×4 at 0.0000 0.0000 0.3690; neighbours 4 Ni at 2.35 Å, 1 As at 2.59 Å, 5 Pr at 3.16–3.65 Å
Volume 82.2 Å³ per formula unit, formation energy -0.942 eV/atom
Same arrangement of atoms: DyRu2Ge2, NpNi2Si2, EuPd2As2, TbOs2Si2


Pr5Zr3Ni16As12
Space group P-62m (No. 189), 36 atoms in the conventional cell
Cell: a = 12.792 Å, c = 3.958 Å
Pr ×3 at 0.8121 0.0000 0.0000
Pr ×2 at 0.3333 0.6667 0.5000
Zr ×3 at 0.4293 0.0000 0.5000
Ni ×3 at 0.2763 0.0000 0.0000
Ni ×6 at 0.6218 0.8082 0.5000
Ni ×6 at 0.5142 0.8808 0.0000
Ni ×1 at 0.0000 0.0000 0.5000
As ×3 at 0.1800 0.0000 0.5000
As ×6 at 0.5245 0.6963 0.0000
As ×3 at 0.6362 0.0000 0.5000
Volume 561.0 Å³ per formula unit, formation energy -0.970 eV/atom
Same arrangement of atoms: Tb5Zr3Ni16As12, Dy5Zr3Ni16As12, Nd5Zr3Ni16As12

Rb2NiAs2
Space group Cmcm (No. 63), 20 atoms in the conventional cell
Cell: a = 6.765 Å, b = 14.185 Å, c = 5.875 Å
Rb ×4 at 0.0000 0.2094 0.2500
Rb ×4 at 0.5000 0.0925 0.2500
Ni ×4 at 0.5000 0.5000 0.0000
As ×8 at 0.3219 0.4015 0.2500
Volume 140.9 Å³ per formula unit, formation energy -0.488 eV/atom

Rh3NiAs2
Space group Pmc2_1 (No. 26), 12 atoms in the conventional cell
Cell: a = 3.838 Å, b = 7.302 Å, c = 5.898 Å
Ni ×2 at 0.0000 0.9208 0.4633
As ×2 at 0.0000 0.6356 0.2615
As ×2 at 0.5000 0.8654 0.7419
Rh ×2 at 0.5000 0.5768 0.5312
Rh ×2 at 0.0000 0.3172 0.3528
Rh ×2 at 0.5000 0.1751 0.6493
Volume 82.6 Å³ per formula unit, formation energy -0.404 eV/atom

RhNiAs
Space group P4/nmm (No. 129), 6 atoms in the conventional cell, origin choice 2
Cell: a = 3.558 Å, c = 6.131 Å
Ni ×2 at 0.7500 0.2500 0.0000
As ×2 at 0.7500 0.7500 0.2530
Rh ×2 at 0.7500 0.7500 0.6379
Volume 38.8 Å³ per formula unit, formation energy -0.472 eV/atom

NiAsS
Space group P2_13 (No. 198), 12 atoms in the conventional cell
Cell: a = 5.666 Å
Ni ×4 at 0.4943 0.5057 0.0057
As ×4 at 0.3814 0.1186 0.8814
S ×4 at 0.6149 0.8851 0.1149
Volume 45.5 Å³ per formula unit, formation energy -0.438 eV/atom
Same arrangement of atoms: IrAsTe, CoSbS, NiSeS, PtSbSe

NiAsSe
Space group P2_13 (No. 198), 12 atoms in the conventional cell
Cell: a = 5.823 Å
Ni ×4 at 0.5031 0.5031 0.5031
As ×4 at 0.1218 0.1218 0.1218
Se ×4 at 0.8798 0.8798 0.8798
Volume 49.4 Å³ per formula unit, formation energy -0.389 eV/atom
Same arrangement of atoms: NiSbSe, PtAsS, RhPS, RhAsTe

Ni2SiAs
Space group Pbca (No. 61), 32 atoms in the conventional cell
Cell: a = 5.072 Å, b = 13.910 Å, c = 5.970 Å
Si ×8 at 0.3197 0.4420 0.4284
Ni ×8 at 0.5156 0.3312 0.1982
Ni ×8 at 0.4906 0.0578 0.3055
As ×8 at 0.1847 0.1822 0.4296
Volume 52.6 Å³ per formula unit, formation energy -0.393 eV/atom

SmNiAs
Space group P-6m2 (No. 187), 3 atoms in the conventional cell
Cell: a = 4.064 Å, c = 3.932 Å
Sm ×1 at 0.3333 0.6667 0.0000
Ni ×1 at 0.6667 0.3333 0.5000
As ×1 at 0.0000 0.0000 0.5000
Volume 56.2 Å³ per formula unit, formation energy -1.189 eV/atom
Same arrangement of atoms: NdAlSn, DyPtP, NdAlGa, CeAgSi